## Crystal structures (calculated, ±0.05 eV per atom)

CrAsO5
Space group P2_12_12_1 (No. 19), 28 atoms in the conventional cell
Cell: a = 6.494 Å, b = 7.066 Å, c = 7.261 Å
Cr ×4; neighbours 5 O at 1.54–2.01 Å
As ×4; neighbours 4 O at 1.60–1.78 Å
O ×4; neighbours 1 Cr at 1.54 Å
O ×4; neighbours 1 As at 1.78 Å, 2 Cr at 2.00 Å
O ×4; neighbours 1 As at 1.60 Å
O ×4; neighbours 1 As at 1.71 Å, 1 Cr at 1.82 Å
O ×4; neighbours 1 As at 1.73 Å, 1 Cr at 1.83 Å
Volume 83.3 Å³ per formula unit, formation energy -9.94 eV per formula unit

Rb2Cr2As2O9
Space group Pnma (No. 62), 60 atoms in the conventional cell
Cell: a = 8.525 Å, b = 5.653 Å, c = 18.331 Å
Rb ×4; neighbours 9 O at 2.84–3.70 Å
Rb ×4; neighbours 10 O at 2.65–3.64 Å
Cr ×4; neighbours 6 O at 1.92–1.99 Å
Cr ×4; neighbours 6 O at 1.92–2.07 Å
As ×4; neighbours 4 O at 1.65–1.72 Å
As ×4; neighbours 4 O at 1.64–1.73 Å
O ×8; neighbours 1 As at 1.70 Å, 1 Cr at 1.98 Å, 3 Rb at 2.95–3.70 Å
O ×4; neighbours 3 Cr at 1.92 Å, 1 Rb at 3.13 Å
O ×4; neighbours 1 As at 1.73 Å, 2 Cr at 1.98 Å
O ×4; neighbours 1 As at 1.64 Å, 3 Rb at 2.65–3.03 Å
O ×4; neighbours 1 As at 1.66 Å, 1 Cr at 1.97 Å, 3 Rb at 3.03–3.64 Å
O ×4; neighbours 1 As at 1.65 Å, 4 Rb at 2.84–2.99 Å
O ×8; neighbours 1 As at 1.72 Å, 2 Cr at 1.99–2.07 Å, 1 Rb at 2.96 Å
Volume 220.8 Å³ per formula unit, formation energy -30.20 eV per formula unit

Zn3Cr3As4O16
Space group P2_1/c (No. 14), 52 atoms in the conventional cell
Cell: a = 8.487 Å, b = 5.196 Å, c = 15.564 Å, β = 110.17 °
Zn ×4; neighbours 4 O at 1.88–2.13 Å
Zn ×2; neighbours 6 O at 2.01–2.14 Å
Cr ×4; neighbours 5 O at 2.00–2.25 Å
Cr ×2; neighbours 4 O at 2.00–2.03 Å
As ×4; neighbours 4 O at 1.65–1.72 Å
As ×4; neighbours 4 O at 1.64–1.74 Å
O ×4; neighbours 1 As at 1.71 Å, 1 Cr at 2.00 Å, 1 Zn at 2.02 Å
O ×4; neighbours 1 As at 1.68 Å, 1 Cr at 2.02 Å, 1 Zn at 2.13 Å
O ×4; neighbours 1 As at 1.64 Å, 1 Zn at 1.88 Å
O ×4; neighbours 1 As at 1.72 Å, 1 Zn at 2.00 Å, 1 Cr at 2.06 Å
O ×4; neighbours 1 As at 1.67 Å, 1 Cr at 2.00 Å
O ×4; neighbours 1 As at 1.65 Å, 1 Zn at 2.01 Å
O ×4; neighbours 1 As at 1.74 Å, 2 Cr at 2.03–2.16 Å, 1 Zn at 2.13 Å
O ×4; neighbours 1 As at 1.68 Å, 1 Zn at 2.14 Å, 1 Cr at 2.25 Å
Volume 322.1 Å³ per formula unit, formation energy -43.80 eV per formula unit

ZnCrAsO5
Space group P2_12_12_1 (No. 19), 32 atoms in the conventional cell
Cell: a = 6.212 Å, b = 7.630 Å, c = 7.995 Å
Zn ×4; neighbours 4 O at 1.93–1.98 Å
Cr ×4; neighbours 6 O at 1.94–2.04 Å
As ×4; neighbours 4 O at 1.63–1.70 Å
O ×4; neighbours 1 As at 1.70 Å, 2 Cr at 2.04 Å
O ×4; neighbours 1 As at 1.63 Å, 1 Zn at 1.93 Å
O ×4; neighbours 1 As at 1.69 Å, 1 Zn at 1.98 Å, 1 Cr at 1.99 Å
O ×4; neighbours 1 As at 1.69 Å, 1 Zn at 1.98 Å, 1 Cr at 1.99 Å
O ×4; neighbours 1 Zn at 1.94 Å, 2 Cr at 1.94 Å
Volume 94.7 Å³ per formula unit, formation energy -14.78 eV per formula unit

CrRhAs
Space group P-62m (No. 189), 9 atoms in the conventional cell
Cell: a = 6.383 Å, c = 3.703 Å
Cr ×3; neighbours 5 As at 2.61–2.68 Å, 6 Rh at 2.83–2.94 Å, 4 Cr at 3.35 Å
As ×2; neighbours 3 Rh at 2.41 Å, 6 Cr at 2.68 Å
As ×1; neighbours 6 Rh at 2.47 Å, 3 Cr at 2.61 Å
Rh ×3; neighbours 4 As at 2.41–2.47 Å, 6 Cr at 2.83–2.94 Å, 2 Rh at 2.84 Å
Volume 43.6 Å³ per formula unit, formation energy -1.03 eV per formula unit
Same arrangement of atoms: CaCdSn, FeNiAs

Cr2SbAs
Space group P-6m2 (No. 187), 4 atoms in the conventional cell
Cell: a = 3.841 Å, c = 5.687 Å
Cr ×2; neighbours 3 As at 2.58 Å, 2 Cr at 2.64–3.04 Å, 3 Sb at 2.69 Å
Sb ×1; neighbours 6 Cr at 2.69 Å
As ×1; neighbours 6 Cr at 2.58 Å
Volume 72.7 Å³ per formula unit, formation energy -0.39 eV per formula unit

TiCrAs2
Space group P-3m1 (No. 164), 4 atoms in the conventional cell
Cell: a = 3.628 Å, c = 5.885 Å
Ti ×1; neighbours 6 As at 2.60 Å, 2 Cr at 2.94 Å, 6 Ti at 3.63 Å
Cr ×1; neighbours 6 As at 2.52 Å, 2 Ti at 2.94 Å
As ×2; neighbours 3 Cr at 2.52 Å, 3 Ti at 2.60 Å
Volume 67.1 Å³ per formula unit, formation energy -2.55 eV per formula unit
Same arrangement of atoms: ErCuTe2, TmAgTe2, HoCuTe2, TbCuTe2

TiCrAs
Space group P-62m (No. 189), 9 atoms in the conventional cell
Cell: a = 6.606 Å, c = 3.354 Å
Ti ×3; neighbours 5 As at 2.62–2.67 Å, 6 Cr at 2.80–2.88 Å, 6 Ti at 3.35–3.48 Å
Cr ×3; neighbours 4 As at 2.38–2.49 Å, 6 Ti at 2.80–2.88 Å, 4 Cr at 2.94–3.35 Å
As ×2; neighbours 3 Cr at 2.49 Å, 6 Ti at 2.62 Å
As ×1; neighbours 6 Cr at 2.38 Å, 3 Ti at 2.67 Å
Volume 42.3 Å³ per formula unit, formation energy -2.06 eV per formula unit
Same arrangement of atoms: NbCrGe, TaReSi